# Crystal structures (computed, from a machine-learned potential, ±0.05 eV/atom)

### NaMgFeS3O12
Space group R-3 (No. 148), 108 atoms in the conventional cell
Cell: a = 8.486 Å, c = 21.754 Å
Na ×3 at 0.3333 0.6667 0.6667
Na ×3 at 0.6667 0.3333 0.8333
Mg ×6 at 0.0000 0.0000 0.8541
Fe ×6 at 0.6667 0.3333 0.9808
S ×18 at 0.6266 0.6652 0.9169
O ×18 at 0.8037 0.0014 0.6935
O ×18 at 0.7997 0.8353 0.9160
O ×18 at 0.6613 0.5106 0.9202
O ×18 at 0.5194 0.6404 0.8623
Volume 226.1 Å³ per formula unit, formation energy -1.933 eV/atom

### NaMgFeS3O12
Space group R3c (No. 161), 108 atoms in the conventional cell
Cell: a = 8.503 Å, c = 21.671 Å
Na ×6 at 0.0000 0.0000 0.4982
Mg ×6 at 0.0000 0.0000 0.3545
Fe ×6 at 0.6667 0.3333 0.4809
S ×18 at 0.2919 0.9960 0.2507
O ×18 at 0.3069 0.8296 0.2516
O ×18 at 0.1888 0.9816 0.1939
O ×18 at 0.4730 0.1550 0.2479
O ×18 at 0.9939 0.1953 0.3057
Volume 226.1 Å³ per formula unit, formation energy -1.932 eV/atom

### NaMgFeS2O8
Space group P1 (No. 1), 13 atoms in the conventional cell
Cell: a = 5.283 Å, b = 5.390 Å, c = 6.386 Å, α = 106.17 °, β = 92.28 °, γ = 112.69 °
Na ×1 at 0.9534 0.8563 0.4395
Mg ×1 at 0.6198 0.3893 0.8337
Fe ×1 at 0.9996 0.0018 0.9974
S ×1 at 0.6067 0.2265 0.2893
S ×1 at 0.4131 0.7926 0.6925
O ×1 at 0.6862 0.4229 0.1569
O ×1 at 0.3631 0.5943 0.8191
O ×1 at 0.7001 0.3976 0.5250
O ×1 at 0.3221 0.6581 0.4596
O ×1 at 0.7500 0.0371 0.2325
O ×1 at 0.3044 0.0635 0.2468
O ×1 at 0.2732 0.9928 0.7740
O ×1 at 0.7166 0.9979 0.7479
Volume 158.9 Å³ per formula unit, formation energy -1.766 eV/atom

### Na2Mg2Fe2Se3S3O24
Space group R3 (No. 146), 108 atoms in the conventional cell
Cell: a = 8.587 Å, c = 22.230 Å
Na ×3 at 0.0000 0.0000 0.9983
Na ×3 at 0.6667 0.3333 0.8352
Mg ×3 at 0.6667 0.3333 0.6918
Mg ×3 at 0.6667 0.3333 0.9829
Fe ×3 at 0.0000 0.0000 0.8502
Fe ×3 at 0.3333 0.6667 0.8094
Se ×9 at 0.6251 0.9577 0.9167
S ×9 at 0.7055 0.7085 0.7505
O ×9 at 0.7976 0.8090 0.8055
O ×9 at 0.5285 0.8585 0.8539
O ×9 at 0.1731 0.7279 0.9746
O ×9 at 0.1863 0.9757 0.6971
O ×9 at 0.8408 0.0278 0.9112
O ×9 at 0.5167 0.6702 0.7514
O ×9 at 0.4611 0.1681 0.7513
O ×9 at 0.8693 0.4676 0.9207
Volume 473.2 Å³ per formula unit, formation energy -1.650 eV/atom

### NaMgFeSe2O8
Space group P1 (No. 1), 13 atoms in the conventional cell
Cell: a = 5.112 Å, b = 5.974 Å, c = 6.759 Å, α = 73.96 °, β = 76.87 °, γ = 81.87 °
Na ×1 at 0.3925 0.9019 0.5338
Mg ×1 at 0.8353 0.3301 0.4866
Fe ×1 at 0.9777 0.9524 0.1859
Se ×1 at 0.2344 0.3942 0.7678
Se ×1 at 0.6090 0.7160 0.0797
O ×1 at 0.8006 0.0603 0.4019
O ×1 at 0.1673 0.2584 0.6051
O ×1 at 0.0645 0.6452 0.7537
O ×1 at 0.3220 0.7810 0.2468
O ×1 at 0.7446 0.9742 0.9792
O ×1 at 0.5536 0.4412 0.6970
O ×1 at 0.1792 0.2265 0.0064
O ×1 at 0.8195 0.6187 0.2562
Volume 192.5 Å³ per formula unit, formation energy -1.503 eV/atom

### NaMgFeSe2O8
Space group P1 (No. 1), 13 atoms in the conventional cell
Cell: a = 5.088 Å, b = 5.939 Å, c = 6.617 Å, α = 106.11 °, β = 93.75 °, γ = 113.19 °
Na ×1 at 0.1070 0.1421 0.5337
Mg ×1 at 0.4525 0.7036 0.1180
Fe ×1 at 0.0224 0.0704 0.9488
Se ×1 at 0.3353 0.7080 0.6310
Se ×1 at 0.6311 0.2888 0.2759
O ×1 at 0.8622 0.1534 0.2416
O ×1 at 0.5025 0.8257 0.4498
O ×1 at 0.1608 0.8969 0.7093
O ×1 at 0.3101 0.0328 0.1528
O ×1 at 0.7104 0.5103 0.1621
O ×1 at 0.6047 0.8263 0.8561
O ×1 at 0.1438 0.3794 0.9232
O ×1 at 0.6199 0.3874 0.5255
Volume 173.1 Å³ per formula unit, formation energy -1.470 eV/atom

### Mg2NbFe
Space group Fm-3m (No. 225), 16 atoms in the conventional cell
Cell: a = 6.509 Å
Mg ×8 at 0.7500 0.2500 0.7500
Nb ×4 at 0.0000 0.0000 0.5000
Fe ×4 at 0.5000 0.0000 0.5000
Volume 68.9 Å³ per formula unit, formation energy 0.538 eV/atom

### Mg6NbFe
Space group Amm2 (No. 38), 16 atoms in the conventional cell
Cell: a = 4.776 Å, b = 5.985 Å, c = 10.936 Å
Mg ×4 at 0.5000 0.7395 0.0805
Mg ×2 at 0.5000 0.0000 0.3269
Mg ×4 at 0.0000 0.2578 0.4235
Mg ×2 at 0.0000 0.0000 0.1686
Nb ×2 at 0.0000 0.5000 0.1889
Fe ×2 at 0.5000 0.5000 0.3078
Volume 156.3 Å³ per formula unit, formation energy 0.224 eV/atom